## Polymorphs of Yb2TeO2 (calculated, ±7 meV/atom)

1) I4/mmm, 90.1 Å³ per formula unit, relative energy 0 meV/atom
   Yb: 4 O at 2.20 Å, 4 Te at 3.36 Å
   Te: 8 Yb at 3.36 Å
   O: 4 Yb at 2.20 Å
2) P-3m1, 89.3 Å³ per formula unit, relative energy 67 meV/atom
   Yb: 4 O at 2.23–2.26 Å, 3 Te at 3.09 Å
   Te: 6 Yb at 3.09 Å
   O: 4 Yb at 2.23–2.26 Å